Crystal structures (calculated, machine-learned potential, ±0.03 eV/atom)

### Li4MnV3P8O28
Space group P1 (No. 1), 44 atoms in the conventional cell
Cell: a = 4.770 Å, b = 6.966 Å, c = 16.211 Å, α = 89.21 °, β = 89.73 °, γ = 70.88 °
Li ×1 at 0.1752 0.3215 0.9320; neighbours 4 O at 1.95–2.09 Å
Li ×1 at 0.1753 0.3326 0.4302; neighbours 4 O at 1.95–2.02 Å
Li ×1 at 0.8264 0.6766 0.1791; neighbours 4 O at 1.94–2.00 Å
Li ×1 at 0.8211 0.6679 0.6807; neighbours 4 O at 1.95–2.04 Å
Mn ×1 at 0.7869 0.7288 0.9994; neighbours 6 O at 1.89–2.15 Å
V ×1 at 0.2154 0.2805 0.2498; neighbours 6 O at 1.94–2.05 Å
V ×1 at 0.2150 0.2661 0.7496; neighbours 6 O at 1.95–2.03 Å
V ×1 at 0.7834 0.7293 0.4998; neighbours 6 O at 1.95–2.04 Å
P ×1 at 0.4051 0.4814 0.0880; neighbours 4 O at 1.51–1.59 Å
P ×1 at 0.4024 0.4746 0.5894; neighbours 4 O at 1.51–1.59 Å
P ×1 at 0.2077 0.9211 0.3925; neighbours 4 O at 1.51–1.61 Å
P ×1 at 0.2115 0.9053 0.8924; neighbours 4 O at 1.50–1.60 Å
P ×1 at 0.7924 0.0909 0.1440; neighbours 4 O at 1.50–1.61 Å
P ×1 at 0.7912 0.0809 0.6421; neighbours 4 O at 1.50–1.61 Å
P ×1 at 0.5995 0.5099 0.8405; neighbours 4 O at 1.50–1.60 Å
P ×1 at 0.5955 0.5314 0.3394; neighbours 4 O at 1.51–1.59 Å
O ×1 at 0.0544 0.1594 0.1620; neighbours 1 P at 1.51 Å, 1 V at 1.95 Å
O ×1 at 0.0578 0.1428 0.6610; neighbours 1 P at 1.50 Å, 1 V at 1.96 Å
O ×1 at 0.1305 0.1253 0.3498; neighbours 1 P at 1.51 Å, 1 Li at 2.02 Å, 1 V at 2.05 Å
O ×1 at 0.1368 0.1068 0.8481; neighbours 1 P at 1.50 Å, 1 V at 2.03 Å, 1 Li at 2.09 Å
O ×1 at 0.1896 0.5261 0.0160; neighbours 1 P at 1.52 Å, 1 Mn at 1.99 Å, 1 Li at 2.00 Å
O ×1 at 0.1877 0.5209 0.5174; neighbours 1 P at 1.52 Å, 1 Li at 1.96 Å, 1 V at 2.02 Å
O ×1 at 0.2463 0.4888 0.6716; neighbours 1 P at 1.51 Å, 1 Li at 2.01 Å, 1 V at 2.03 Å
O ×1 at 0.2511 0.4996 0.1707; neighbours 1 P at 1.51 Å, 1 Li at 2.00 Å, 1 V at 2.03 Å
O ×1 at 0.3871 0.4073 0.3387; neighbours 1 P at 1.52 Å, 1 Li at 1.95 Å, 1 V at 2.01 Å
O ×1 at 0.3880 0.3877 0.8385; neighbours 1 P at 1.52 Å, 1 Li at 1.95 Å, 1 V at 1.99 Å
O ×1 at 0.6044 0.0976 0.2207; neighbours 1 P at 1.52 Å, 1 V at 1.94 Å
O ×1 at 0.6053 0.0816 0.7185; neighbours 1 P at 1.52 Å, 1 V at 1.95 Å
O ×1 at 0.5951 0.2486 0.0760; neighbours 2 P at 1.59–1.61 Å
O ×1 at 0.5956 0.2432 0.5758; neighbours 2 P at 1.59–1.61 Å
O ×1 at 0.4027 0.7640 0.3261; neighbours 2 P at 1.59 Å
O ×1 at 0.4019 0.7430 0.8277; neighbours 2 P at 1.60 Å
O ×1 at 0.3936 0.9147 0.4691; neighbours 1 P at 1.52 Å, 1 V at 1.95 Å
O ×1 at 0.3969 0.9003 0.9689; neighbours 1 P at 1.52 Å, 1 Mn at 1.92 Å
O ×1 at 0.6101 0.5994 0.5886; neighbours 1 P at 1.52 Å, 1 Li at 1.95 Å, 1 V at 2.00 Å
O ×1 at 0.6163 0.6043 0.0868; neighbours 1 P at 1.52 Å, 1 Mn at 1.96 Å, 1 Li at 1.97 Å
O ×1 at 0.7509 0.5122 0.4218; neighbours 1 P at 1.51 Å, 1 Li at 2.00 Å, 1 V at 2.03 Å
O ×1 at 0.7577 0.4878 0.9217; neighbours 1 P at 1.50 Å, 1 Li at 1.95 Å, 1 Mn at 2.15 Å
O ×1 at 0.8094 0.4721 0.7671; neighbours 1 P at 1.52 Å, 1 Li at 1.96 Å, 1 V at 2.02 Å
O ×1 at 0.8110 0.4893 0.2676; neighbours 1 P at 1.52 Å, 1 Li at 1.94 Å, 1 V at 2.02 Å
O ×1 at 0.8730 0.8874 0.1035; neighbours 1 P at 1.50 Å, 1 Li at 1.97 Å, 1 Mn at 2.14 Å
O ×1 at 0.8676 0.8800 0.5989; neighbours 1 P at 1.51 Å, 1 Li at 2.04 Å, 1 V at 2.04 Å
O ×1 at 0.9414 0.8576 0.4116; neighbours 1 P at 1.51 Å, 1 V at 1.95 Å
O ×1 at 0.9342 0.8533 0.9125; neighbours 1 P at 1.51 Å, 1 Mn at 1.89 Å
Volume 508.9 Å³ per formula unit, formation energy −2.585 eV/atom

### Li6MnV3P6O24
Space group P-1 (No. 2), 80 atoms in the conventional cell
Cell: a = 8.372 Å, b = 8.628 Å, c = 14.509 Å, α = 73.68 °, β = 74.99 °, γ = 61.29 °
Li ×2 at 0.6835 0.0545 0.0591; neighbours 6 O at 2.03–2.43 Å
Li ×2 at 0.7952 0.9002 0.2883; neighbours 4 O at 1.95–2.13 Å
Li ×2 at 0.2945 0.4046 0.7828; neighbours 4 O at 1.95–2.18 Å
Li ×2 at 0.8468 0.9647 0.5932; neighbours 4 O at 1.93–2.15 Å
Li ×2 at 0.3504 0.4650 0.0942; neighbours 4 O at 1.92–2.09 Å
Li ×2 at 0.1780 0.5506 0.5620; neighbours 6 O at 2.03–2.45 Å
Mn ×2 at 0.1127 0.5358 0.3253; neighbours 6 O at 1.90–2.27 Å
V ×2 at 0.6030 0.0390 0.8250; neighbours 6 O at 1.94–2.08 Å
V ×2 at 0.3444 0.7901 0.5735; neighbours 6 O at 1.92–2.06 Å
V ×2 at 0.8523 0.2877 0.0702; neighbours 6 O at 1.92–2.07 Å
P ×2 at 0.7702 0.7726 0.4915; neighbours 4 O at 1.51–1.55 Å
P ×2 at 0.2802 0.2719 0.9875; neighbours 4 O at 1.50–1.54 Å
P ×2 at 0.4659 0.7844 0.7733; neighbours 4 O at 1.51–1.56 Å
P ×2 at 0.1045 0.8490 0.1276; neighbours 4 O at 1.53 Å
P ×2 at 0.9809 0.2835 0.2696; neighbours 4 O at 1.52–1.55 Å
P ×2 at 0.6056 0.3518 0.6246; neighbours 4 O at 1.53 Å
O ×2 at 0.9123 0.7091 0.9753; neighbours 1 P at 1.50 Å, 1 V at 1.92 Å
O ×2 at 0.3451 0.2014 0.8913; neighbours 1 P at 1.54 Å, 2 Li at 1.95–2.23 Å, 1 V at 2.08 Å
O ×2 at 0.4110 0.1400 0.0613; neighbours 1 P at 1.54 Å, 1 V at 1.94 Å, 1 Li at 2.03 Å
O ×2 at 0.0609 0.7640 0.2336; neighbours 1 P at 1.54 Å, 1 Mn at 1.96 Å, 1 Li at 2.01 Å
O ×2 at 0.5445 0.0308 0.2283; neighbours 1 P at 1.55 Å, 1 V at 1.99 Å, 2 Li at 2.13–2.43 Å
O ×2 at 0.7390 0.0970 0.8916; neighbours 1 P at 1.53 Å, 1 V at 1.97 Å, 1 Li at 2.31 Å
O ×2 at 0.0729 0.9852 0.8980; neighbours 1 P at 1.53 Å, 1 V at 2.07 Å, 1 Li at 2.13 Å
O ×2 at 0.7961 0.9436 0.4721; neighbours 1 P at 1.53 Å, 1 Li at 1.98 Å, 1 V at 2.01 Å
O ×2 at 0.2950 0.4467 0.9729; neighbours 1 P at 1.52 Å, 1 Li at 2.00 Å, 1 V at 2.01 Å
O ×2 at 0.4365 0.7357 0.2705; neighbours 1 P at 1.53 Å, 1 V at 1.98 Å, 1 Li at 2.03 Å
O ×2 at 0.8283 0.8691 0.7471; neighbours 1 P at 1.52 Å, 1 V at 2.04 Å, 1 Li at 2.15 Å
O ×2 at 0.6622 0.1665 0.2990; neighbours 1 P at 1.53 Å, 1 V at 1.97 Å, 1 Li at 2.05 Å
O ×2 at 0.3274 0.7870 0.4406; neighbours 1 P at 1.54 Å, 1 Li at 1.93 Å, 1 V at 1.98 Å
O ×2 at 0.0986 0.7830 0.6261; neighbours 1 P at 1.55 Å, 2 Li at 2.01–2.18 Å, 1 V at 2.03 Å
O ×2 at 0.3437 0.3665 0.2434; neighbours 1 P at 1.51 Å, 1 Mn at 2.09 Å, 1 Li at 2.09 Å
O ×2 at 0.1442 0.6646 0.8048; neighbours 1 P at 1.53 Å, 1 V at 1.98 Å, 1 Li at 2.05 Å
O ×2 at 0.8307 0.2905 0.9368; neighbours 1 P at 1.53 Å, 1 Li at 1.92 Å, 1 V at 1.98 Å
O ×2 at 0.6092 0.2830 0.1212; neighbours 1 P at 1.56 Å, 1 V at 1.99 Å, 2 Li at 2.03–2.15 Å
O ×2 at 0.4233 0.1999 0.4643; neighbours 1 P at 1.51 Å, 1 V at 1.92 Å
O ×2 at 0.8242 0.6999 0.3976; neighbours 1 P at 1.53 Å, 2 Li at 1.95–2.08 Å, 1 Mn at 2.27 Å
O ×2 at 0.9043 0.6417 0.5651; neighbours 1 P at 1.55 Å, 1 Mn at 1.90 Å, 1 Li at 2.03 Å
O ×2 at 0.0287 0.5317 0.7312; neighbours 1 P at 1.55 Å, 1 Mn at 1.96 Å, 2 Li at 2.18–2.45 Å
O ×2 at 0.2380 0.5929 0.3944; neighbours 1 P at 1.54 Å, 1 Mn at 1.92 Å, 1 Li at 2.31 Å
O ×2 at 0.5740 0.4833 0.3986; neighbours 1 P at 1.53 Å, 1 V at 2.06 Å, 1 Li at 2.16 Å
Volume 436.2 Å³ per formula unit, formation energy −2.589 eV/atom